Relaxed crystal structures (calculated, ±1.2 kcal/mol per atom)

### K2HgAsF6
Space group P1 (No. 1), 10 atoms in the conventional cell
Cell: a = 5.996 Å, b = 6.191 Å, c = 6.378 Å, α = 64.18 °, β = 64.05 °, γ = 88.50 °
K ×1 at 0.2339 0.7790 0.4792
K ×1 at 0.7812 0.3078 0.4712
Hg ×1 at 0.5392 0.5499 0.9753
As ×1 at 0.9912 0.0149 0.9901
F ×1 at 0.9537 0.3361 0.7897
F ×1 at 0.8586 0.9019 0.7673
F ×1 at 0.1252 0.7194 0.1319
F ×1 at 0.2806 0.0916 0.7037
F ×1 at 0.5924 0.6482 0.5838
F ×1 at 0.1438 0.1512 0.1077
Volume 187.6 Å³ per formula unit, formation energy -499 kcal/mol

### Ti5Nb2O14
Space group Cmmm (No. 65), 84 atoms in the conventional cell
Cell: a = 6.543 Å, b = 6.611 Å, c = 20.889 Å
Ti ×4 at 0.5000 0.5000 0.4305
Ti ×4 at 0.5000 0.5000 0.2853
Ti ×4 at 0.5000 0.5000 0.1453
Ti ×2 at 0.5000 0.5000 0.0000
Ti ×2 at 0.5000 0.0000 0.5000
Ti ×4 at 0.5000 0.0000 0.2154
Nb ×4 at 0.5000 0.0000 0.6439
Nb ×4 at 0.5000 0.0000 0.9251
O ×4 at 0.1946 0.0000 0.5000
O ×8 at 0.1943 0.0000 0.2149
O ×8 at 0.1938 0.0000 0.3581
O ×8 at 0.1942 0.0000 0.9290
O ×8 at 0.5000 0.7975 0.1413
O ×8 at 0.5000 0.7977 0.2885
O ×8 at 0.5000 0.8044 0.5702
O ×4 at 0.5000 0.8031 0.0000
Volume 225.9 Å³ per formula unit, formation energy -1508 kcal/mol

### LiFe8O14F2
Space group P1 (No. 1), 25 atoms in the conventional cell
Cell: a = 5.507 Å, b = 7.170 Å, c = 7.177 Å, α = 79.71 °, β = 69.13 °, γ = 69.31 °
Li ×1 at 0.5287 0.9829 0.9860
Fe ×1 at 0.4934 0.2738 0.7490
Fe ×1 at 0.9745 0.4949 0.0098
Fe ×1 at 0.5081 0.7594 0.7331
Fe ×1 at 0.4751 0.2572 0.2454
Fe ×1 at 0.9989 0.4985 0.5111
Fe ×1 at 0.9953 0.0206 0.9980
Fe ×1 at 0.4914 0.7390 0.2629
Fe ×1 at 0.0101 0.9904 0.5098
O ×1 at 0.3379 0.0294 0.8113
O ×1 at 0.8231 0.0688 0.7829
O ×1 at 0.1367 0.4426 0.7435
O ×1 at 0.6496 0.6907 0.9893
O ×1 at 0.6675 0.4784 0.6751
O ×1 at 0.1527 0.2344 0.4376
O ×1 at 0.8067 0.2860 0.0808
O ×1 at 0.8600 0.7655 0.5608
O ×1 at 0.3295 0.5149 0.3307
O ×1 at 0.3114 0.3241 0.0302
O ×1 at 0.3547 0.8084 0.5194
O ×1 at 0.8312 0.5730 0.2696
O ×1 at 0.1836 0.9263 0.2208
O ×1 at 0.6485 0.9930 0.1914
F ×1 at 0.6590 0.1842 0.4731
F ×1 at 0.1534 0.7286 0.9339
Volume 247.3 Å³ per formula unit, formation energy -887 kcal/mol

### NbNiIn
Space group I4mm (No. 107), 6 atoms in the conventional cell
Cell: a = 2.964 Å, c = 10.969 Å
Nb ×2 at 0.5000 0.5000 0.9826
In ×2 at 0.0000 0.0000 0.1811
Ni ×2 at 0.5000 0.5000 0.3364
Volume 48.2 Å³ per formula unit, formation energy -12 kcal/mol